## Crystal structures (computed, machine-learned potential, ±0.04 eV/atom)

### XePtF11
Space group Pnma (No. 62), 52 atoms in the conventional cell
Cell: a = 16.519 Å, b = 7.907 Å, c = 5.737 Å
Pt ×4; neighbours 6 F at 1.85–1.92 Å
Xe ×4; neighbours 5 F at 1.82–1.85 Å
F ×4; neighbours 1 Xe at 1.82 Å
F ×4; neighbours 1 Pt at 1.89 Å
F ×8; neighbours 1 Xe at 1.85 Å
F ×8; neighbours 1 Xe at 1.85 Å
F ×4; neighbours 1 Pt at 1.92 Å
F ×4; neighbours 1 Pt at 1.88 Å
F ×4; neighbours 1 Pt at 1.85 Å
F ×8; neighbours 1 Pt at 1.87 Å
Volume 187.3 Å³ per formula unit, formation energy −0.805 eV/atom

### Tm2I2O
Space group P-3m1 (No. 164), 5 atoms in the conventional cell
Cell: a = 3.742 Å, c = 10.057 Å
Tm ×2; neighbours 3 O at 2.47 Å, 3 I at 3.00 Å
I ×2; neighbours 3 Tm at 3.00 Å
O ×1; neighbours 6 Tm at 2.47 Å
Volume 121.9 Å³ per formula unit, formation energy −1.914 eV/atom
Same arrangement of atoms: La2I2O, Nb2CS2, Sm2I2O

### LiMn2O4
Space group P1 (No. 1), 42 atoms in the conventional cell
Cell: a = 5.778 Å, b = 8.233 Å, c = 9.968 Å, α = 65.69 °, β = 74.57 °, γ = 89.76 °
Li ×1; neighbours 4 O at 1.94–1.98 Å
Li ×1; neighbours 4 O at 1.92–1.94 Å
Li ×1; neighbours 4 O at 1.89–1.93 Å
Li ×1; neighbours 4 O at 1.94–2.02 Å
Li ×1; neighbours 4 O at 1.94–2.01 Å
Li ×1; neighbours 4 O at 1.92–2.02 Å
Mn ×1; neighbours 6 O at 1.94–2.16 Å
Mn ×1; neighbours 6 O at 1.87–1.95 Å
Mn ×1; neighbours 6 O at 1.87–1.95 Å
Mn ×1; neighbours 6 O at 1.86–1.95 Å, 2 Mn at 2.81 Å
Mn ×1; neighbours 6 O at 1.89–1.94 Å
Mn ×1; neighbours 6 O at 1.88–1.95 Å, 1 Mn at 2.81 Å
Mn ×1; neighbours 6 O at 1.92–2.13 Å
Mn ×1; neighbours 6 O at 1.93–2.13 Å
Mn ×1; neighbours 6 O at 1.92–2.17 Å
Mn ×1; neighbours 6 O at 1.88–1.94 Å, 1 Mn at 2.81 Å
Mn ×1; neighbours 6 O at 1.91–2.17 Å
Mn ×1; neighbours 6 O at 1.88–1.95 Å
O ×1; neighbours 3 Mn at 1.88–2.13 Å, 1 Li at 1.94 Å
O ×1; neighbours 3 Mn at 1.94 Å, 1 Li at 2.01 Å
O ×1; neighbours 3 Mn at 1.92–1.97 Å, 1 Li at 1.98 Å
O ×1; neighbours 3 Mn at 1.91–1.93 Å, 1 Li at 1.94 Å
O ×1; neighbours 3 Mn at 1.88–2.16 Å, 1 Li at 1.92 Å
O ×1; neighbours 3 Mn at 1.87–2.13 Å, 1 Li at 1.91 Å
O ×1; neighbours 3 Mn at 1.89–2.16 Å, 1 Li at 1.94 Å
O ×1; neighbours 3 Mn at 1.92–1.97 Å, 1 Li at 1.97 Å
O ×1; neighbours 3 Mn at 1.89–2.12 Å, 1 Li at 1.92 Å
O ×1; neighbours 3 Mn at 1.90–1.92 Å, 1 Li at 1.93 Å
O ×1; neighbours 3 Mn at 1.93–1.96 Å, 1 Li at 1.97 Å
O ×1; neighbours 3 Mn at 1.93–1.97 Å, 1 Li at 2.00 Å
O ×1; neighbours 3 Mn at 1.93–1.97 Å, 1 Li at 1.98 Å
O ×1; neighbours 3 Mn at 1.93–1.95 Å, 1 Li at 1.98 Å
O ×1; neighbours 3 Mn at 1.91 Å, 1 Li at 1.93 Å
O ×1; neighbours 3 Mn at 1.92–1.99 Å, 1 Li at 2.02 Å
O ×1; neighbours 3 Mn at 1.91–1.97 Å, 1 Li at 1.98 Å
O ×1; neighbours 3 Mn at 1.86–2.11 Å, 1 Li at 1.89 Å
O ×1; neighbours 3 Mn at 1.87–2.17 Å, 1 Li at 1.94 Å
O ×1; neighbours 3 Mn at 1.89–2.17 Å, 1 Li at 1.97 Å
O ×1; neighbours 3 Mn at 1.88–2.16 Å, 1 Li at 1.93 Å
O ×1; neighbours 3 Mn at 1.89–2.16 Å, 1 Li at 1.93 Å
O ×1; neighbours 3 Mn at 1.92–1.98 Å, 1 Li at 2.02 Å
O ×1; neighbours 3 Mn at 1.93 Å, 1 Li at 1.99 Å
Volume 68.9 Å³ per formula unit, formation energy −2.088 eV/atom

### UMo2O12
Space group P1 (No. 1), 60 atoms in the conventional cell
Cell: a = 6.636 Å, b = 11.463 Å, c = 12.391 Å, α = 89.94 °, β = 87.53 °, γ = 89.82 °
U ×1; neighbours 7 O at 1.76–2.43 Å
U ×1; neighbours 7 O at 1.76–2.43 Å
U ×1; neighbours 7 O at 1.76–2.43 Å
U ×1; neighbours 7 O at 1.76–2.44 Å
Mo ×1; neighbours 5 O at 1.67–2.10 Å
Mo ×1; neighbours 5 O at 1.67–2.09 Å
Mo ×1; neighbours 6 O at 1.67–2.70 Å
Mo ×1; neighbours 5 O at 1.67–2.12 Å
Mo ×1; neighbours 5 O at 1.67–2.10 Å
Mo ×1; neighbours 5 O at 1.67–2.09 Å
Mo ×1; neighbours 5 O at 1.67–2.10 Å
Mo ×1; neighbours 6 O at 1.67–2.68 Å
O ×1; neighbours 1 U at 1.77 Å
O ×1; neighbours 1 U at 1.77 Å
O ×1; neighbours 1 U at 1.77 Å
O ×1; neighbours 1 U at 1.77 Å
O ×1; neighbours 1 U at 1.76 Å
O ×1; neighbours 1 U at 1.76 Å
O ×1; neighbours 1 U at 1.76 Å
O ×1; neighbours 1 U at 1.76 Å
O ×1; neighbours 1 Mo at 1.75 Å, 1 U at 2.40 Å
O ×1; neighbours 1 Mo at 1.75 Å, 1 U at 2.39 Å
O ×1; neighbours 1 Mo at 1.75 Å, 1 U at 2.36 Å
O ×1; neighbours 1 Mo at 1.75 Å, 1 U at 2.38 Å
O ×1; neighbours 1 Mo at 1.75 Å, 1 U at 2.37 Å
O ×1; neighbours 1 Mo at 1.75 Å, 1 U at 2.39 Å
O ×1; neighbours 1 Mo at 1.75 Å, 1 U at 2.38 Å
O ×1; neighbours 1 Mo at 1.75 Å, 1 U at 2.38 Å
O ×1; neighbours 2 Mo at 1.90–2.10 Å, 1 U at 2.37 Å
O ×1; neighbours 2 Mo at 1.90–2.09 Å, 1 U at 2.38 Å
O ×1; neighbours 2 Mo at 1.91–2.10 Å, 1 U at 2.36 Å
O ×1; neighbours 2 Mo at 1.90–2.12 Å, 1 U at 2.37 Å
O ×1; neighbours 2 Mo at 1.91–2.10 Å, 1 U at 2.37 Å
O ×1; neighbours 2 Mo at 1.91–2.09 Å, 1 U at 2.38 Å
O ×1; neighbours 2 Mo at 1.90–2.11 Å, 1 U at 2.38 Å
O ×1; neighbours 2 Mo at 1.90–2.12 Å, 1 U at 2.36 Å
O ×1; neighbours 2 Mo at 1.96 Å, 1 U at 2.43 Å
O ×1; neighbours 2 Mo at 1.96 Å, 1 U at 2.43 Å
O ×1; neighbours 2 Mo at 1.96 Å, 1 U at 2.43 Å
O ×1; neighbours 2 Mo at 1.96 Å, 1 U at 2.44 Å
O ×1; neighbours 1 O at 1.25 Å
O ×1; neighbours 1 O at 1.25 Å
O ×1; neighbours 1 O at 1.28 Å, 1 Mo at 2.70 Å
O ×1; neighbours 1 O at 1.28 Å
O ×1; neighbours 1 O at 1.28 Å
O ×1; neighbours 1 O at 1.25 Å
O ×1; neighbours 1 O at 1.26 Å
O ×1; neighbours 1 O at 1.28 Å, 1 Mo at 2.68 Å
O ×1; neighbours 1 Mo at 1.67 Å
O ×1; neighbours 1 Mo at 1.67 Å
O ×1; neighbours 1 Mo at 1.67 Å
O ×1; neighbours 1 Mo at 1.67 Å
O ×1; neighbours 1 Mo at 1.67 Å
O ×1; neighbours 1 Mo at 1.67 Å
O ×1; neighbours 1 Mo at 1.67 Å
O ×1; neighbours 1 Mo at 1.67 Å
O ×1; neighbours 2 O at 1.25–1.28 Å
O ×1; neighbours 2 O at 1.25–1.28 Å
O ×1; neighbours 2 O at 1.26–1.28 Å
O ×1; neighbours 2 O at 1.25–1.28 Å
Volume 235.4 Å³ per formula unit, formation energy −1.796 eV/atom